## Lowest-energy products of mixtures of solids, 0 K (calculated)

VF5 + ZrF4: no products of lower energy found
3 TaF5 + 5 Sc ⟶ 3 Ta + 5 ScF3   -25.83 ± 0.5 eV
3 SbF5 + 2 Ag ⟶ SbF3 + 2 AgSbF6   -2.62 ± 0.4 eV
MnI2 + 2 Rb ⟶ Mn + 2 RbI   -4.21 ± 0.1 eV

* * *

WCl4 + ZrCl4: no products of lower energy found
SiF4 + BF3: no products of lower energy found
TaI5 + AgI: no products of lower energy found
5 Sb2O5 + 15 EuO -> Sb + Eu3Sb5O12 + 4 Eu3SbO7   -3232 ± 80 kJ/mol
Er2Te3 + OsTe2: no products of lower energy found
SiTe2 + 2 Hg -> Si + 2 HgTe   -86 ± 18 kJ/mol
7 K2S + 7 PtS2 -> 3 K2S3 + 3 K2PtS2 + 2 KPt2S3   -444 ± 90 kJ/mol
HoCl3 + MoCl6: no products of lower energy found
3 FeS + 2 Sm -> 3 Fe + Sm2S3   -883 ± 30 kJ/mol
AsF3 + TaF5: no products of lower energy found

* * *

As2Se3 + K2Se ⟶ 2 KAsSe2
Formation energies (kJ/mol): As2Se3 -68; K2Se -371; KAsSe2 -269.
ΔE = 2×(-269) − 1×(-68) − 1×(-371) = -99 ± 20 kJ/mol

HoI3 + Cd: no products of lower energy found

LaF3 + Pr: no products of lower energy found

TlCl3 + BaCl2: no products of lower energy found

* * *

9 CdO + 5 As2O3 -> 4 As + 3 Cd3As2O8   -172 ± 80 kJ/mol
SrCl2 + Ir: no products of lower energy found
Pm2S3 + Tl: no products of lower energy found
SiS2 + SnS2: no products of lower energy found
CdI2 + IrI3: no products of lower energy found
MnSe + Sn: no products of lower energy found